Crystal structures (calculated, from a machine-learned potential, ±5 kJ/mol per atom)

### K4Re2HCl10O
Space group I4/mmm (No. 139), 36 atoms in the conventional cell
Cell: a = 6.964 Å, c = 17.566 Å
K ×4; neighbours 12 Cl at 3.46–3.48 Å
K ×4; neighbours 8 Cl at 3.15 Å, 2 O at 3.48 Å
Re ×4; neighbours 1 O at 1.87 Å, 5 Cl at 2.38 Å
H ×2
Cl ×4; neighbours 1 Re at 2.39 Å, 4 K at 3.48 Å
Cl ×16; neighbours 1 Re at 2.38 Å, 4 K at 3.15–3.46 Å
O ×2; neighbours 2 Re at 1.87 Å, 4 K at 3.48 Å
Volume 426.0 Å³ per formula unit, formation energy -2387 kJ/mol

### K2SnHCl4
Space group Pnma (No. 62), 32 atoms in the conventional cell
Cell: a = 7.630 Å, b = 9.111 Å, c = 11.882 Å
K ×8; neighbours 7 Cl at 3.07–3.42 Å
Sn ×4; neighbours 6 Cl at 2.61–3.24 Å
H ×4
Cl ×8; neighbours 2 Sn at 2.61–3.24 Å, 3 K at 3.19–3.42 Å
Cl ×4; neighbours 1 Sn at 2.90 Å, 4 K at 3.07–3.13 Å
Cl ×4; neighbours 1 Sn at 2.70 Å, 4 K at 3.10–3.14 Å
Volume 206.5 Å³ per formula unit, formation energy -995 kJ/mol

### KZnH2Cl3
Space group P2_1/c (No. 14), 28 atoms in the conventional cell
Cell: a = 5.489 Å, b = 11.566 Å, c = 10.629 Å, β = 97.42 °
K ×4; neighbours 1 H at 2.92 Å, 6 Cl at 3.05–3.35 Å
Zn ×4; neighbours 4 Cl at 2.20–2.37 Å
H ×4
H ×4; neighbours 1 K at 2.92 Å
Cl ×4; neighbours 2 Zn at 2.36–2.37 Å, 2 K at 3.15–3.35 Å
Cl ×4; neighbours 1 Zn at 2.20 Å, 2 K at 3.11–3.17 Å
Cl ×4; neighbours 1 Zn at 2.21 Å, 2 K at 3.05–3.13 Å
Volume 167.3 Å³ per formula unit, formation energy -859 kJ/mol

### LiMgH14Cl3O7
Space group P1 (No. 1), 26 atoms in the conventional cell
Cell: a = 6.552 Å, b = 6.562 Å, c = 6.806 Å, α = 87.02 °, β = 88.19 °, γ = 87.84 °
Li ×1; neighbours 1 O at 1.89 Å, 3 Cl at 2.33–2.38 Å
Mg ×1; neighbours 6 O at 2.04–2.06 Å
H ×1; neighbours 1 O at 0.97 Å
H ×1; neighbours 1 O at 0.97 Å
H ×1; neighbours 1 O at 0.97 Å
H ×1; neighbours 1 O at 0.97 Å
H ×1; neighbours 1 O at 0.97 Å
H ×1; neighbours 1 O at 0.97 Å
H ×1; neighbours 1 O at 0.97 Å
H ×1; neighbours 1 O at 0.97 Å
H ×1; neighbours 1 O at 0.97 Å
H ×1; neighbours 1 O at 0.97 Å
H ×1; neighbours 1 O at 0.97 Å
H ×1; neighbours 1 O at 0.97 Å
H ×1; neighbours 1 O at 0.97 Å
H ×1; neighbours 1 O at 0.97 Å
Cl ×1; neighbours 1 Li at 2.38 Å
Cl ×1; neighbours 1 Li at 2.33 Å
Cl ×1; neighbours 1 Li at 2.38 Å
O ×1; neighbours 2 H at 0.97 Å, 1 Mg at 2.05 Å
O ×1; neighbours 2 H at 0.97 Å, 1 Mg at 2.05 Å
O ×1; neighbours 2 H at 0.97 Å, 1 Mg at 2.06 Å
O ×1; neighbours 2 H at 0.97 Å, 1 Li at 1.89 Å
O ×1; neighbours 2 H at 0.97 Å, 1 Mg at 2.06 Å
O ×1; neighbours 2 H at 0.97 Å, 1 Mg at 2.04 Å
O ×1; neighbours 2 H at 0.97 Å, 1 Mg at 2.05 Å
Volume 291.9 Å³ per formula unit, formation energy -3414 kJ/mol

### Li2ZnH2Cl4
Space group P2_12_12_1 (No. 19), 36 atoms in the conventional cell
Cell: a = 6.016 Å, b = 9.320 Å, c = 11.600 Å
Li ×4; neighbours 4 Cl at 2.38–2.52 Å
Li ×4; neighbours 5 Cl at 2.49–2.78 Å
Zn ×4; neighbours 4 Cl at 2.24–2.34 Å
H ×4
H ×4
Cl ×4; neighbours 1 Zn at 2.34 Å, 3 Li at 2.51–2.52 Å
Cl ×4; neighbours 1 Zn at 2.26 Å, 2 Li at 2.38–2.49 Å
Cl ×4; neighbours 1 Zn at 2.24 Å, 2 Li at 2.41–2.78 Å
Cl ×4; neighbours 1 Zn at 2.27 Å, 2 Li at 2.39–2.49 Å
Volume 162.6 Å³ per formula unit, formation energy -1210 kJ/mol

### LuHCl
Space group R-3m (No. 166), 18 atoms in the conventional cell
Cell: a = 3.620 Å, c = 26.782 Å
Lu ×6; neighbours 4 H at 2.12–2.14 Å, 3 Cl at 2.68 Å
H ×6; neighbours 4 Lu at 2.12–2.14 Å
Cl ×6; neighbours 3 Lu at 2.68 Å
Volume 50.7 Å³ per formula unit, formation energy -447 kJ/mol

### LuH6Cl3O15
Space group P-1 (No. 2), 50 atoms in the conventional cell
Cell: a = 7.397 Å, b = 8.303 Å, c = 10.380 Å, α = 79.94 °, β = 79.18 °, γ = 64.07 °
Lu ×2; neighbours 8 O at 2.23–2.40 Å, 3 Cl at 3.52–3.57 Å
H ×2; neighbours 1 O at 0.97 Å
H ×2; neighbours 1 O at 0.97 Å
H ×2; neighbours 1 O at 0.97 Å
H ×2; neighbours 1 O at 0.97 Å
H ×2; neighbours 1 O at 0.97 Å
H ×2; neighbours 1 O at 0.97 Å
Cl ×2; neighbours 4 O at 1.42–1.47 Å, 1 Lu at 3.52 Å
Cl ×2; neighbours 4 O at 1.41–1.47 Å, 2 Lu at 3.55–3.57 Å
Cl ×2; neighbours 4 O at 1.42–1.45 Å
O ×2; neighbours 1 Cl at 1.43 Å
O ×2; neighbours 2 H at 0.97 Å, 1 Lu at 2.25 Å
O ×2; neighbours 1 Cl at 1.43 Å
O ×2; neighbours 2 H at 0.97 Å, 1 Lu at 2.23 Å
O ×2; neighbours 1 Cl at 1.41 Å
O ×2; neighbours 1 Cl at 1.46 Å, 1 Lu at 2.39 Å
O ×2; neighbours 1 Cl at 1.43 Å
O ×2; neighbours 2 H at 0.97 Å, 1 Lu at 2.23 Å
O ×2; neighbours 1 Cl at 1.42 Å
O ×2; neighbours 1 Cl at 1.47 Å, 1 Lu at 2.25 Å
O ×2; neighbours 1 Cl at 1.45 Å, 1 Lu at 2.38 Å
O ×2; neighbours 1 Cl at 1.45 Å, 1 Lu at 2.40 Å
O ×2; neighbours 1 Cl at 1.42 Å
O ×2; neighbours 1 Cl at 1.47 Å, 1 Lu at 2.35 Å
O ×2; neighbours 1 Cl at 1.42 Å
Volume 280.0 Å³ per formula unit, formation energy -1963 kJ/mol

### LuH2ClO2
Space group P2_1/m (No. 11), 12 atoms in the conventional cell
Cell: a = 6.154 Å, b = 3.491 Å, c = 6.528 Å, β = 104.60 °
Lu ×2; neighbours 6 O at 2.27–2.35 Å, 2 Cl at 2.78 Å
H ×2; neighbours 1 O at 0.97 Å
H ×2; neighbours 1 O at 0.97 Å
Cl ×2; neighbours 2 Lu at 2.78 Å
O ×2; neighbours 1 H at 0.97 Å, 3 Lu at 2.27–2.34 Å
O ×2; neighbours 1 H at 0.97 Å, 3 Lu at 2.28–2.35 Å
Volume 67.9 Å³ per formula unit, formation energy -1358 kJ/mol